## Polymorphs of Ca2H2B5ClO10 (computed, from a machine-learned potential, ±3 kcal/mol)

a) P1, 203.0 Å³ per formula unit, relative energy 0.0 kcal/mol
   Ca: 6 to 7 O at 2.37–2.81 Å, 1 Cl at 2.74–2.76 Å
   B: 3 to 4 O at 1.35–1.51 Å
   H: 1 O at 0.97 Å
   Cl: 2 Ca at 2.74–2.76 Å
   O: 0 to 2 H at 0.97 Å, 1 to 2 Ca at 2.37–2.81 Å, 0 to 2 B at 1.35–1.51 Å
b) P1, 202.4 Å³ per formula unit, relative energy 0.6 kcal/mol
   Ca: 6 to 8 O at 2.35–3.13 Å, 1 to 2 Cl at 2.74–2.90 Å
   B: 3 to 4 O at 1.35–1.52 Å
   H: 1 O at 0.96 Å
   Cl: 2 to 3 Ca at 2.74–2.90 Å
   O: 0 to 2 B at 1.35–1.52 Å, 1 to 2 Ca at 2.35–3.13 Å, 0 to 2 H at 0.96 Å
c) Cc, 201.7 Å³ per formula unit, relative energy 0.9 kcal/mol
   Ca: 6 to 7 O at 2.37–3.05 Å, 1 to 2 Cl at 2.82–2.89 Å
   B: 3 to 4 O at 1.35–1.51 Å
   H: 1 O at 0.96 Å
   Cl: 3 Ca at 2.82–2.89 Å
   O: 0 to 2 B at 1.35–1.51 Å, 1 to 2 Ca at 2.37–3.05 Å, 0 to 2 H at 0.96 Å

---

## Lowest-energy products of mixtures of solids, 0 K

BCl3 + Ir: no products of lower energy found

YbBr3 + Ir: no products of lower energy found

TmN + Sr: no products of lower energy found

BaBr2 + CdBr2: no products of lower energy found

---

## Polymorphs of Ca3B5Cl2O21 (±7 meV/atom)

A) Pc, 462.1 Å³ per formula unit, energy above the lowest 0 meV/atom; a = 8.365 Å, b = 8.140 Å, c = 15.599 Å, β = 119.5 °
   Ca: 6 to 9 O at 2.28–3.02 Å, 0 to 1 Cl at 2.72–2.95 Å
   B: 3 to 4 O at 1.30–1.51 Å
   Cl: 0 to 2 Ca at 2.72–2.95 Å, 0 to 2 O at 1.47 Å
   O: 0 to 2 B at 1.30–1.51 Å, 0 to 3 Ca at 2.28–3.02 Å, 0 to 2 O at 1.21–1.55 Å, 0 to 1 Cl at 1.47 Å

B) P1, 421.6 Å³ per formula unit, energy above the lowest 4 meV/atom; a = 6.958 Å, b = 8.661 Å, c = 13.993 Å, α = 90.0 °, β = 90.1 °, γ = 90.0 °
   Ca: 8 to 10 O at 2.28–3.14 Å, 0 to 1 Cl at 2.57–3.51 Å
   B: 3 to 4 O at 1.36–1.48 Å
   Cl: 1 Ca at 2.57–3.51 Å, 0 to 1 O at 1.64 Å
   O: 0 to 2 B at 1.36–1.48 Å, 0 to 3 Ca at 2.28–3.14 Å, 0 to 2 O at 1.20–1.56 Å, 0 to 1 Cl at 1.64 Å

---

## Lowest-energy products of mixtures of solids, 0 K

BCl3 + CsCl: no products of lower energy found
LuCl3 + EuCl3: no products of lower energy found
MoO2 + Rh: no products of lower energy found
DyCl3 + PaCl5: no products of lower energy found
3 BeTe + 2 Nd -> 3 Be + Nd2Te3   -508 ± 30 kJ/mol
AuCl3 + CrCl3: no products of lower energy found
Tm2Te3 + Lu2Te3: no products of lower energy found
ZrCl4 + KCl: no products of lower energy found
3 TlF + Ga -> 3 Tl + GaF3   -157 ± 13 kJ/mol
CeTe2 + Nd -> CeTe + NdTe   -208 ± 15 kJ/mol

---

2 BCl3 + 3 Sr ⟶ 2 B + 3 SrCl2
Formation energies (eV): BCl3 −4.61; Sr 0.00; B 0.00; SrCl2 −8.68.
ΔE = 2×(0.00) + 3×(−8.68) − 2×(−4.61) − 3×(0.00) = −16.82 ± 0.2 eV

TbN + YN: no products of lower energy found

OsO2 + Fe2O3: no products of lower energy found

RbF + WF6: no products of lower energy found

2 KF + Sm ⟶ 2 K + SmF2
Formation energies (eV): KF −5.89; Sm 0.00; K 0.00; SmF2 −12.24.
ΔE = 2×(0.00) + 1×(−12.24) − 2×(−5.89) − 1×(0.00) = −0.46 ± 0.1 eV

3 SnBr2 + 2 Pm ⟶ 3 Sn + 2 PmBr3
Formation energies (eV): SnBr2 −2.5065; Pm 0.0000; Sn 0.0000; PmBr3 −8.2533.
ΔE = 3×(0.0000) + 2×(−8.2533) − 3×(−2.5065) − 2×(0.0000) ≈ −8.99 ± 0.2 eV

16 GeO2 + 16 Bi2O3 ⟶ Bi12GeO20 + 5 Bi4Ge3O12
Formation energies (eV): GeO2 −6.0117; Bi2O3 −5.9237; Bi12GeO20 −42.6703; Bi4Ge3O12 −30.6259.
ΔE = 1×(−42.6703) + 5×(−30.6259) − 16×(−6.0117) − 16×(−5.9237) ≈ −4.83 ± 0.7 eV

Y2Te3 + Gd2Te3: no products of lower energy found

---

## MCo12B6 (R-3m), M = Sm, Gd, Tb, Dy, Ho, Er and Tm (±5 kJ/mol per atom)

compound  a (Å)  c (Å)  M–B distance (Å)  formation energy (kJ/mol)
SmCo12B6  9.393  7.397  3.03              -543
GdCo12B6  9.383  7.391  3.02              -541
TbCo12B6  9.376  7.385  3.01              -538
DyCo12B6  9.372  7.379  3.01              -537
HoCo12B6  9.367  7.376  3.01              -533
ErCo12B6  9.362  7.373  3.00              -530
TmCo12B6  9.361  7.368  3.00              -524